# Isostructural Pb5P3GO12, G = Cl, Br and I, P6_3/m (No. 176) (calculated, from a machine-learned potential, ±3 kJ/mol per atom)

Pb5P3ClO12: a 9.935 Å; c 7.261 Å; G–Pb distance 3.08 Å; energy of formation −4102 kJ/mol. Pb5P3BrO12: a 10.030 Å; c 7.276 Å; G–Pb distance 3.16 Å; energy of formation −4037 kJ/mol. Pb5P3IO12: a 10.176 Å; c 7.306 Å; G–Pb distance 3.29 Å; energy of formation −3940 kJ/mol.


# Isostructural APbP14, A = Zn, Cd and Hg, Pnma (No. 62) (±1.2 kcal/mol per atom)

| compound | a (Å) | b (Å) | c (Å) | A–P distance (Å) | formation energy from the elements (kcal/mol) |
| --- | --- | --- | --- | --- | --- |
| ZnPbP14 | 12.555 | 9.797 | 10.494 | 2.39 | -31 |
| CdPbP14 | 12.794 | 9.831 | 10.750 | 2.53 | -22 |
| HgPbP14 | 12.748 | 9.831 | 10.695 | 2.49 | -11 |